# Mixtures of solids and their lowest-energy products at 0 K (computed)

MgI2 + PmI3: no products of lower energy found
3 EuF3 + Pu -> 3 EuF2 + PuF3   -3.90 ± 0.3 eV
3 CdO + 6 Ce2O3 -> 3 Cd + Ce5O9 + Ce7O12   -4.61 ± 0.7 eV
6 CuS + 4 Ga -> Cu3Ga + 3 CuGaS2   -6.58 ± 0.5 eV